Relaxed crystal structures (computed, ±0.05 eV/atom)

Rb2AgLaCl6
Space group Fm-3m (No. 225), 40 atoms in the conventional cell
Cell: a = 10.830 Å
Rb ×8; neighbours 12 Cl at 3.83 Å
La ×4; neighbours 6 Cl at 2.74 Å
Ag ×4; neighbours 6 Cl at 2.68 Å
Cl ×24; neighbours 1 Ag at 2.68 Å, 1 La at 2.74 Å, 4 Rb at 3.83 Å
Volume 317.6 Å³ per formula unit, formation energy -2.093 eV/atom

---

CdUO4
Space group R-3m (No. 166), 18 atoms in the conventional cell
Cell: a = 3.851 Å, c = 17.364 Å
U ×3; neighbours 8 O at 1.97–2.28 Å
Cd ×3; neighbours 8 O at 2.39–2.41 Å
O ×6; neighbours 3 U at 2.28 Å, 1 Cd at 2.39 Å
O ×6; neighbours 1 U at 1.97 Å, 3 Cd at 2.41 Å
Volume 74.3 Å³ per formula unit, formation energy -2.647 eV/atom

---

NaZnH8P3O10
Space group Pbca (No. 61), 184 atoms in the conventional cell
Cell: a = 9.036 Å, b = 14.622 Å, c = 14.672 Å
Na ×8; neighbours 6 O at 2.30–2.80 Å
Zn ×8; neighbours 6 O at 2.06–2.14 Å
P ×8; neighbours 1 H at 1.39 Å, 3 O at 1.50–1.59 Å
P ×8; neighbours 1 H at 1.39 Å, 3 O at 1.50–1.57 Å
P ×8; neighbours 1 H at 1.39 Å, 3 O at 1.50–1.59 Å
H ×8; neighbours 1 P at 1.39 Å
H ×8; neighbours 1 P at 1.39 Å
H ×8; neighbours 1 P at 1.39 Å
H ×8; neighbours 1 O at 0.97 Å
H ×8; neighbours 1 O at 0.97 Å
H ×8; neighbours 1 O at 1.00 Å
H ×8; neighbours 1 O at 0.99 Å
H ×8; neighbours 1 O at 1.01 Å
O ×8; neighbours 1 P at 1.50 Å, 1 Zn at 2.09 Å, 1 Na at 2.30 Å
O ×8; neighbours 1 P at 1.52 Å, 1 Zn at 2.12 Å
O ×8; neighbours 1 P at 1.51 Å, 1 Zn at 2.06 Å
O ×8; neighbours 1 P at 1.50 Å, 1 Zn at 2.07 Å, 1 Na at 2.38 Å
O ×8; neighbours 1 P at 1.50 Å, 1 Zn at 2.07 Å, 1 Na at 2.30 Å
O ×8; neighbours 2 H at 0.97 Å, 1 Zn at 2.14 Å, 1 Na at 2.45 Å
O ×8; neighbours 1 H at 1.00 Å, 1 P at 1.59 Å
O ×8; neighbours 1 H at 0.99 Å, 1 P at 1.57 Å
O ×8; neighbours 1 P at 1.50 Å, 1 Na at 2.31 Å
O ×8; neighbours 1 H at 1.01 Å, 1 P at 1.59 Å, 1 Na at 2.80 Å
Volume 242.3 Å³ per formula unit, formation energy -1.642 eV/atom

---

Tb2FeGa3
Space group P-6m2 (No. 187), 6 atoms in the conventional cell
Cell: a = 4.312 Å, c = 7.362 Å
Tb ×2; neighbours 9 Ga at 3.04–3.15 Å, 3 Fe at 3.04 Å, 8 Tb at 3.49–4.31 Å
Ga ×1; neighbours 3 Ga at 2.49 Å, 6 Tb at 3.15 Å
Ga ×1; neighbours 3 Fe at 2.49 Å, 6 Tb at 3.04 Å
Ga ×1; neighbours 3 Ga at 2.49 Å, 6 Tb at 3.15 Å
Fe ×1; neighbours 3 Ga at 2.49 Å, 6 Tb at 3.04 Å
Volume 118.5 Å³ per formula unit, formation energy -0.514 eV/atom

---

Li8CeO6
Space group R-3 (No. 148), 45 atoms in the conventional cell
Cell: a = 5.567 Å, c = 15.971 Å
Li ×6; neighbours 3 O at 2.10 Å
Li ×18; neighbours 4 O at 1.87–2.03 Å
Ce ×3; neighbours 6 O at 2.24 Å
O ×18; neighbours 5 Li at 1.87–2.10 Å, 1 Ce at 2.24 Å
Volume 142.9 Å³ per formula unit, formation energy -2.395 eV/atom

---

CaZnMn3Si5O15
Space group P-1 (No. 2), 50 atoms in the conventional cell
Cell: a = 6.683 Å, b = 7.678 Å, c = 11.676 Å, α = 105.34 °, β = 92.02 °, γ = 93.42 °
Ca ×2; neighbours 8 O at 2.28–3.09 Å
Mn ×2; neighbours 6 O at 2.12–2.28 Å
Mn ×2; neighbours 6 O at 2.07–2.32 Å
Mn ×2; neighbours 6 O at 2.12–2.43 Å
Zn ×2; neighbours 4 O at 1.90–2.12 Å
Si ×2; neighbours 4 O at 1.60–1.65 Å
Si ×2; neighbours 4 O at 1.60–1.66 Å
Si ×2; neighbours 4 O at 1.58–1.67 Å
Si ×2; neighbours 4 O at 1.59–1.64 Å
Si ×2; neighbours 4 O at 1.59–1.66 Å
O ×2; neighbours 1 Si at 1.63 Å, 1 Zn at 2.04 Å, 2 Mn at 2.20–2.28 Å
O ×2; neighbours 1 Si at 1.61 Å, 2 Mn at 2.22–2.26 Å, 1 Ca at 2.36 Å
O ×2; neighbours 1 Si at 1.61 Å, 3 Mn at 2.22–2.26 Å
O ×2; neighbours 1 Si at 1.61 Å, 3 Mn at 2.12–2.32 Å
O ×2; neighbours 1 Si at 1.59 Å, 1 Mn at 2.12 Å, 1 Ca at 2.28 Å
O ×2; neighbours 1 Si at 1.61 Å, 1 Zn at 2.12 Å, 2 Mn at 2.16–2.43 Å
O ×2; neighbours 1 Si at 1.60 Å, 1 Zn at 1.95 Å, 1 Mn at 2.16 Å
O ×2; neighbours 1 Si at 1.60 Å, 2 Mn at 2.13–2.15 Å
O ×2; neighbours 1 Si at 1.58 Å, 1 Mn at 2.07 Å, 1 Ca at 2.35 Å
O ×2; neighbours 1 Si at 1.59 Å, 1 Zn at 1.90 Å, 1 Ca at 2.34 Å
O ×2; neighbours 2 Si at 1.65 Å, 1 Ca at 2.53 Å
O ×2; neighbours 2 Si at 1.65–1.67 Å, 2 Ca at 2.60–3.09 Å
O ×2; neighbours 2 Si at 1.63 Å, 1 Ca at 2.46 Å
O ×2; neighbours 2 Si at 1.64–1.66 Å, 1 Mn at 2.23 Å
O ×2; neighbours 2 Si at 1.62–1.64 Å
Volume 288.0 Å³ per formula unit, formation energy -2.895 eV/atom

Relaxed crystal structures (±3 kJ/mol per atom)

### SiBr4
Space group Pa-3 (No. 205), 40 atoms in the conventional cell
Cell: a = 10.916 Å
Si ×8 at 0.8694 0.1306 0.6306
Br ×8 at 0.7541 0.2541 0.2459
Br ×24 at 0.2463 0.9799 0.4897
Volume 162.6 Å³ per formula unit, formation energy -450 kJ/mol

---

### KPO3
Space group P2_1/c (No. 14), 60 atoms in the conventional cell
Cell: a = 7.323 Å, b = 11.851 Å, c = 11.845 Å, β = 115.00 °
K ×4 at 0.8055 0.7563 0.4001
K ×4 at 0.2703 0.5821 0.6215
K ×4 at 0.5758 0.3581 0.9183
P ×4 at 0.8924 0.5548 0.1632
P ×4 at 0.2193 0.4283 0.3461
P ×4 at 0.7490 0.3278 0.6764
O ×4 at 0.7846 0.5733 0.2431
O ×4 at 0.3970 0.7598 0.7964
O ×4 at 0.3503 0.3377 0.3364
O ×4 at 0.1819 0.7896 0.9181
O ×4 at 0.2261 0.4516 0.9733
O ×4 at 0.9383 0.1513 0.3093
O ×4 at 0.1408 0.0770 0.9424
O ×4 at 0.9658 0.5556 0.7901
O ×4 at 0.3399 0.9544 0.8566
Volume 77.6 Å³ per formula unit, formation energy -1237 kJ/mol